## Relaxed crystal structures (calculated, from a machine-learned potential, ±1.2 kcal/mol per atom)

### Mg2Ni3P
Space group R-3m (No. 166), 18 atoms in the conventional cell
Cell: a = 4.966 Å, c = 10.781 Å
Mg ×6 at 0.6667 0.3333 0.7072; neighbours 9 Ni at 2.65–2.83 Å, 4 Mg at 2.72–3.00 Å, 3 P at 2.90 Å
Ni ×9 at 0.1667 0.3333 0.8333; neighbours 2 P at 2.30 Å, 4 Ni at 2.48 Å, 6 Mg at 2.65–2.83 Å
P ×3 at 0.3333 0.6667 0.6667; neighbours 6 Ni at 2.30 Å, 6 Mg at 2.90 Å
Volume 76.7 Å³ per formula unit, formation energy -67 kcal/mol
Same arrangement of atoms: Sm2Ru3Ge, Tb2FeCo3, Er2Rh3Si, Dy2Co3Al

### MgNi4P4S4
Space group P1 (No. 1), 13 atoms in the conventional cell
Cell: a = 5.395 Å, b = 5.465 Å, c = 7.378 Å, α = 85.38 °, β = 83.99 °, γ = 89.80 °
Mg ×1 at 0.6876 0.5175 0.7225; neighbours 3 S at 2.49–2.60 Å
Ni ×1 at 0.0493 0.0272 0.0347; neighbours 2 P at 2.17–2.21 Å, 2 S at 2.21 Å
Ni ×1 at 0.9786 0.4277 0.4357; neighbours 2 P at 2.15–2.24 Å, 3 S at 2.24–2.52 Å
Ni ×1 at 0.4604 0.9418 0.4198; neighbours 3 P at 2.17–2.34 Å, 2 S at 2.22–2.29 Å
Ni ×1 at 0.5503 0.5177 0.0745; neighbours 3 P at 2.21–2.31 Å, 2 S at 2.24–2.32 Å
P ×1 at 0.6018 0.3309 0.3603; neighbours 1 S at 2.17 Å, 3 Ni at 2.24–2.31 Å
P ×1 at 0.4138 0.8929 0.1125; neighbours 1 S at 2.14 Å, 3 Ni at 2.21–2.34 Å
P ×1 at 0.9302 0.6664 0.9756; neighbours 1 S at 2.13 Å, 2 Ni at 2.17–2.24 Å
P ×1 at 0.0965 0.0672 0.5298; neighbours 1 S at 2.10 Å, 2 Ni at 2.15–2.17 Å
S ×1 at 0.3421 0.5482 0.5241; neighbours 1 P at 2.17 Å, 2 Ni at 2.25–2.29 Å, 1 Mg at 2.49 Å
S ×1 at 0.6766 0.1472 0.9633; neighbours 1 P at 2.14 Å, 2 Ni at 2.22–2.32 Å, 1 Mg at 2.58 Å
S ×1 at 0.1507 0.3965 0.1072; neighbours 1 P at 2.13 Å, 3 Ni at 2.21–2.52 Å
S ×1 at 0.8479 0.8165 0.4424; neighbours 1 P at 2.10 Å, 2 Ni at 2.22–2.24 Å, 1 Mg at 2.60 Å
Volume 215.6 Å³ per formula unit, formation energy -118 kcal/mol

### Mg8Ni3Pd
Space group P2 (No. 3), 36 atoms in the conventional cell
Cell: a = 5.213 Å, b = 26.361 Å, c = 5.239 Å, β = 119.54 °
Mg ×2 at 0.3345 0.3347 0.6615; neighbours 3 Ni at 2.63–2.67 Å, 1 Pd at 2.70 Å, 11 Mg at 2.95–3.41 Å
Mg ×2 at 0.3361 0.8331 0.6652; neighbours 4 Ni at 2.64–2.66 Å, 11 Mg at 2.97–3.40 Å
Mg ×2 at 0.8260 0.9982 0.6614; neighbours 3 Ni at 2.63–2.67 Å, 1 Pd at 2.70 Å, 11 Mg at 2.96–3.43 Å
Mg ×2 at 0.8261 0.4996 0.6615; neighbours 3 Ni at 2.63–2.67 Å, 1 Pd at 2.70 Å, 11 Mg at 2.96–3.42 Å
Mg ×2 at 0.3383 0.1664 0.1775; neighbours 2 Ni at 2.66 Å, 2 Pd at 2.69 Å, 11 Mg at 2.94–3.45 Å
Mg ×2 at 0.3398 0.6680 0.1753; neighbours 3 Ni at 2.63–2.67 Å, 1 Pd at 2.70 Å, 11 Mg at 2.96–3.44 Å
Mg ×1 at 0.0000 0.3924 0.0000; neighbours 4 Ni at 2.70 Å, 11 Mg at 2.91–3.40 Å
Mg ×1 at 0.0000 0.8910 0.0000; neighbours 4 Ni at 2.70 Å, 11 Mg at 2.91–3.39 Å
Mg ×1 at 0.5000 0.0569 0.0000; neighbours 2 Pd at 2.69 Å, 2 Ni at 2.70 Å, 11 Mg at 2.96–3.43 Å
Mg ×1 at 0.5000 0.5582 0.0000; neighbours 2 Pd at 2.69 Å, 2 Ni at 2.71 Å, 11 Mg at 2.96–3.42 Å
Mg ×1 at 0.0000 0.2248 0.5000; neighbours 2 Ni at 2.69 Å, 2 Pd at 2.72 Å, 11 Mg at 2.95–3.45 Å
Mg ×1 at 0.0000 0.7258 0.5000; neighbours 4 Ni at 2.69–2.71 Å, 11 Mg at 2.92–3.43 Å
Mg ×1 at 0.0000 0.2761 0.0000; neighbours 2 Pd at 2.69 Å, 2 Ni at 2.72 Å, 11 Mg at 2.95–3.41 Å
Mg ×1 at 0.0000 0.7750 0.0000; neighbours 4 Ni at 2.69–2.71 Å, 11 Mg at 2.92–3.40 Å
Mg ×1 at 0.0000 0.1080 0.5000; neighbours 2 Ni at 2.69 Å, 2 Pd at 2.71 Å, 11 Mg at 2.96–3.45 Å
Mg ×1 at 0.0000 0.6093 0.5000; neighbours 2 Ni at 2.69 Å, 2 Pd at 2.70 Å, 11 Mg at 2.96–3.44 Å
Mg ×1 at 0.5000 0.4418 0.0000; neighbours 4 Ni at 2.70 Å, 11 Mg at 2.91–3.42 Å
Mg ×1 at 0.5000 0.9405 0.0000; neighbours 4 Ni at 2.70 Å, 11 Mg at 2.91–3.41 Å
Ni ×1 at 0.5000 0.7505 0.0000; neighbours 2 Ni at 2.62 Å, 8 Mg at 2.65–2.71 Å
Ni ×1 at 0.0000 0.4171 0.5000; neighbours 2 Ni at 2.61 Å, 8 Mg at 2.65–2.71 Å
Ni ×1 at 0.0000 0.9157 0.5000; neighbours 2 Ni at 2.61 Å, 8 Mg at 2.65–2.71 Å
Ni ×1 at 0.5000 0.0824 0.5000; neighbours 2 Pd at 2.63 Å, 8 Mg at 2.66–2.70 Å
Ni ×1 at 0.5000 0.5838 0.5000; neighbours 2 Pd at 2.63 Å, 8 Mg at 2.67–2.71 Å
Ni ×1 at 0.5000 0.2505 0.5000; neighbours 2 Pd at 2.62 Å, 8 Mg at 2.66–2.72 Å
Ni ×1 at 0.5000 0.7505 0.5000; neighbours 2 Ni at 2.62 Å, 8 Mg at 2.63–2.71 Å
Ni ×1 at 0.5000 0.4171 0.5000; neighbours 2 Ni at 2.61 Å, 8 Mg at 2.63–2.71 Å
Ni ×1 at 0.5000 0.9157 0.5000; neighbours 2 Ni at 2.61 Å, 8 Mg at 2.63–2.71 Å
Pd ×1 at 0.0000 0.0824 0.0000; neighbours 2 Ni at 2.63 Å, 8 Mg at 2.69 Å
Pd ×1 at 0.0000 0.5838 0.0000; neighbours 2 Ni at 2.63 Å, 8 Mg at 2.69 Å
Pd ×1 at 0.5000 0.2505 0.0000; neighbours 2 Ni at 2.62 Å, 8 Mg at 2.69–2.72 Å
Volume 208.8 Å³ per formula unit, formation energy -65 kcal/mol

### MgPr2Ni9
Space group R3m (No. 160), 36 atoms in the conventional cell
Cell: a = 4.952 Å, c = 24.103 Å
Pr ×3 at 0.6667 0.3333 0.3292; neighbours 18 Ni at 2.86–3.25 Å, 1 Mg at 3.24 Å, 7 Pr at 3.54–4.95 Å
Pr ×3 at 0.0000 0.0000 0.1428; neighbours 12 Ni at 2.86–2.96 Å, 3 Mg at 3.12 Å, 7 Pr at 3.54–4.95 Å
Mg ×3 at 0.6667 0.3333 0.1948; neighbours 12 Ni at 2.81–3.05 Å, 4 Pr at 3.12–3.24 Å
Ni ×9 at 0.5008 0.4992 0.0830; neighbours 7 Ni at 2.44–2.50 Å, 4 Pr at 2.86–3.25 Å, 1 Mg at 3.05 Å
Ni ×9 at 0.1668 0.8332 0.2502; neighbours 7 Ni at 2.45–2.48 Å, 2 Mg at 2.81 Å, 3 Pr at 2.96–3.12 Å
Ni ×3 at 0.3333 0.6667 0.1678; neighbours 6 Ni at 2.45–2.50 Å, 3 Pr at 2.92 Å, 3 Mg at 2.93 Å
Ni ×3 at 0.3333 0.6667 0.0002; neighbours 9 Ni at 2.46–2.86 Å, 3 Pr at 2.86 Å
Ni ×3 at 0.6667 0.3333 0.0009; neighbours 9 Ni at 2.44–2.86 Å, 3 Pr at 2.86 Å
Volume 170.6 Å³ per formula unit, formation energy -85 kcal/mol
Same arrangement of atoms: MgCe2Co9, MgLa2Ni9

### MgPrNi4
Space group F-43m (No. 216), 24 atoms in the conventional cell
Cell: a = 7.063 Å
Pr ×4 at 0.5000 0.5000 0.5000; neighbours 12 Ni at 2.93 Å, 4 Mg at 3.06 Å, 12 Pr at 4.99 Å
Mg ×4 at 0.7500 0.2500 0.7500; neighbours 12 Ni at 2.93 Å, 4 Pr at 3.06 Å
Ni ×16 at 0.6235 0.3765 0.1235; neighbours 6 Ni at 2.47–2.53 Å, 3 Mg at 2.93 Å, 3 Pr at 2.93 Å
Volume 88.1 Å³ per formula unit, formation energy -46 kcal/mol
Same arrangement of atoms: CeYCo4

### MgPr2Ni2
Space group P4/mbm (No. 127), 10 atoms in the conventional cell
Cell: a = 7.560 Å, c = 3.783 Å
Pr ×4 at 0.3265 0.8265 0.5000; neighbours 6 Ni at 2.90–2.95 Å, 4 Mg at 3.38 Å, 7 Pr at 3.71–3.95 Å
Mg ×2 at 0.0000 0.0000 0.0000; neighbours 4 Ni at 3.01 Å, 8 Pr at 3.38 Å
Ni ×4 at 0.1213 0.6213 0.0000; neighbours 1 Ni at 2.59 Å, 6 Pr at 2.90–2.95 Å, 2 Mg at 3.01 Å
Volume 108.1 Å³ per formula unit, formation energy -36 kcal/mol
Same arrangement of atoms: Ce2Ni2In, MgHo2Pd2, Pu2Ni2Sn, Tb2Pd2Pb

### RbMg14Ni
Space group P-6m2 (No. 187), 16 atoms in the conventional cell
Cell: a = 6.434 Å, c = 10.495 Å
Rb ×1 at 0.0000 0.0000 0.5000; neighbours 18 Mg at 3.22–4.49 Å
Mg ×3 at 0.9857 0.4928 0.0000; neighbours 10 Mg at 2.98–3.36 Å, 2 Ni at 3.22 Å
Mg ×3 at 0.0099 0.5049 0.5000; neighbours 10 Mg at 3.12–3.50 Å, 2 Rb at 3.22 Å
Mg ×6 at 0.1628 0.8372 0.2176; neighbours 1 Ni at 2.92 Å, 10 Mg at 2.98–3.50 Å, 1 Rb at 3.48 Å
Mg ×2 at 0.6667 0.3333 0.2605; neighbours 12 Mg at 3.16–3.26 Å, 3 Rb at 4.49 Å
Ni ×1 at 0.0000 0.0000 0.0000; neighbours 12 Mg at 2.92–3.22 Å
Volume 376.3 Å³ per formula unit, formation energy 65 kcal/mol
Same arrangement of atoms: CsLiMg14

### RbMg14Ni
Space group Amm2 (No. 38), 32 atoms in the conventional cell
Cell: a = 10.453 Å, b = 6.300 Å, c = 11.456 Å
Rb ×2 at 0.5000 0.0000 0.6990; neighbours 2 Ni at 3.23 Å, 14 Mg at 3.24–4.08 Å
Mg ×2 at 0.0000 0.5000 0.6680; neighbours 12 Mg at 3.15–3.44 Å
Mg ×2 at 0.0000 0.0000 0.6615; neighbours 12 Mg at 3.08–3.34 Å
Mg ×4 at 0.5000 0.7442 0.4481; neighbours 1 Ni at 2.63 Å, 8 Mg at 3.03–3.50 Å, 2 Rb at 3.24–3.29 Å
Mg ×4 at 0.0000 0.7580 0.4166; neighbours 10 Mg at 3.01–3.34 Å
Mg ×8 at 0.2461 0.7422 0.5766; neighbours 10 Mg at 3.03–3.43 Å, 1 Ni at 3.13 Å, 1 Rb at 3.41 Å
Mg ×4 at 0.2873 0.0000 0.3151; neighbours 1 Ni at 3.04 Å, 9 Mg at 3.14–3.44 Å, 2 Rb at 4.08 Å
Mg ×4 at 0.2257 0.5000 0.3350; neighbours 11 Mg at 3.01–3.50 Å, 1 Rb at 3.26 Å
Ni ×2 at 0.5000 0.5000 0.6347; neighbours 8 Mg at 2.63–3.13 Å, 2 Rb at 3.23 Å
Volume 377.2 Å³ per formula unit, formation energy 61 kcal/mol

* * *

## Relaxed crystal structures (±5 kJ/mol per atom)

### RbMg6Ni
Space group C2 (No. 5), 16 atoms in the conventional cell
Cell: a = 7.428 Å, b = 17.653 Å, c = 3.114 Å, β = 90.18 °
Rb ×2 at 0.0000 0.2251 0.0000; neighbours 2 Rb at 3.11 Å, 12 Mg at 3.54–4.19 Å
Mg ×4 at 0.1914 0.0455 0.4956; neighbours 1 Ni at 2.55 Å, 7 Mg at 2.84–3.11 Å, 2 Rb at 3.80 Å
Mg ×2 at 0.5000 0.2850 0.5000; neighbours 8 Mg at 3.11–3.38 Å, 4 Rb at 4.16 Å
Mg ×4 at 0.7762 0.4019 0.9988; neighbours 2 Ni at 2.68 Å, 7 Mg at 3.04–3.32 Å, 1 Rb at 3.54 Å
Mg ×2 at 0.5000 0.1154 0.0000; neighbours 2 Ni at 2.83 Å, 8 Mg at 3.03–3.38 Å, 2 Rb at 4.19 Å
Ni ×2 at 0.0000 0.4817 0.5000; neighbours 8 Mg at 2.55–2.83 Å
Volume 204.1 Å³ per formula unit, formation energy 111 kJ/mol

---

### MgNi4S8
Space group R-3m (No. 166), 39 atoms in the conventional cell
Cell: a = 6.739 Å, c = 17.477 Å
Mg ×3 at 0.0000 0.0000 0.5000; neighbours 6 S at 2.53 Å
Ni ×9 at 0.6667 0.8333 0.3333; neighbours 6 S at 2.27 Å
Ni ×3 at 0.6667 0.3333 0.3333; neighbours 6 S at 2.35 Å
S ×18 at 0.3220 0.1610 0.4034; neighbours 3 Ni at 2.27–2.35 Å, 1 Mg at 2.53 Å
S ×6 at 0.3333 0.6667 0.4006; neighbours 3 Ni at 2.27 Å
Volume 229.2 Å³ per formula unit, formation energy -596 kJ/mol
Same arrangement of atoms: MgTi4S8, ZnFe4O8, LiCo4O8, ZnNi4S8

---

### MgNi2S4
Space group Imm2 (No. 44), 14 atoms in the conventional cell
Cell: a = 3.414 Å, b = 3.440 Å, c = 20.107 Å
Mg ×2 at 0.5000 0.0000 0.5266; neighbours 6 S at 2.44–2.57 Å
Ni ×2 at 0.0000 0.5000 0.3982; neighbours 6 S at 2.20–2.42 Å
Ni ×2 at 0.5000 0.5000 0.2227; neighbours 4 S at 2.16–2.20 Å
S ×2 at 0.0000 0.5000 0.5120; neighbours 1 Ni at 2.29 Å, 4 Mg at 2.44 Å
S ×2 at 0.5000 0.0000 0.3988; neighbours 4 Ni at 2.42 Å, 1 Mg at 2.57 Å
S ×2 at 0.0000 0.5000 0.2885; neighbours 3 Ni at 2.16–2.20 Å
S ×2 at 0.0000 0.5000 0.1540; neighbours 2 Ni at 2.20 Å, 1 Mg at 2.56 Å
Volume 118.1 Å³ per formula unit, formation energy -381 kJ/mol